# Crystal structures (calculated, ±0.05 eV/atom)

KYH4C4O9
Space group P1 (No. 1), 19 atoms in the conventional cell
Cell: a = 6.313 Å, b = 6.536 Å, c = 6.838 Å, α = 108.87 °, β = 112.22 °, γ = 103.13 °
K ×1; neighbours 8 O at 2.53–3.36 Å
Y ×1; neighbours 8 O at 2.28–2.47 Å
H ×1; neighbours 1 C at 1.10 Å
H ×1; neighbours 1 C at 1.10 Å
H ×1; neighbours 1 C at 1.09 Å
H ×1; neighbours 1 C at 1.10 Å
C ×1; neighbours 1 H at 1.10 Å, 2 O at 1.25 Å
C ×1; neighbours 1 H at 1.10 Å, 2 O at 1.25 Å
C ×1; neighbours 1 H at 1.09 Å, 2 O at 1.26 Å
C ×1; neighbours 1 H at 1.10 Å, 2 O at 1.26 Å
O ×1; neighbours 1 C at 1.25 Å, 1 Y at 2.39 Å, 1 K at 3.36 Å
O ×1; neighbours 1 C at 1.26 Å, 1 Y at 2.37 Å, 1 K at 2.87 Å
O ×1; neighbours 1 C at 1.26 Å, 1 Y at 2.28 Å, 1 K at 2.95 Å
O ×1; neighbours 1 C at 1.25 Å, 1 Y at 2.31 Å, 1 K at 2.73 Å
O ×1; neighbours 1 C at 1.26 Å, 1 Y at 2.30 Å, 1 K at 2.81 Å
O ×1; neighbours 1 C at 1.26 Å, 1 K at 2.65 Å
O ×1; neighbours 1 C at 1.26 Å, 1 Y at 2.42 Å, 1 K at 2.68 Å
O ×1; neighbours 1 C at 1.26 Å, 1 Y at 2.38 Å, 1 K at 2.53 Å
O ×1; neighbours 1 Y at 2.47 Å
Volume 226.6 Å³ per formula unit, formation energy -1.342 eV/atom

LaH4C4NO8
Space group P2_1/c (No. 14), 72 atoms in the conventional cell
Cell: a = 5.555 Å, b = 15.671 Å, c = 8.778 Å, β = 90.14 °
La ×4; neighbours 10 O at 2.49–3.08 Å
H ×4; neighbours 1 N at 1.02 Å
H ×4; neighbours 1 N at 1.03 Å
H ×4; neighbours 1 N at 1.03 Å
H ×4; neighbours 1 N at 1.03 Å
C ×4; neighbours 2 O at 1.25 Å, 1 C at 1.55 Å
C ×4; neighbours 2 O at 1.25 Å, 1 C at 1.55 Å
C ×4; neighbours 2 O at 1.24–1.26 Å, 1 C at 1.53 Å
C ×4; neighbours 2 O at 1.25 Å, 1 C at 1.55 Å
N ×4; neighbours 4 H at 1.02 Å
O ×4; neighbours 1 C at 1.26 Å, 1 La at 2.53 Å
O ×4; neighbours 1 C at 1.24 Å, 2 La at 2.59–3.08 Å
O ×4; neighbours 1 C at 1.26 Å, 1 La at 2.54 Å
O ×4; neighbours 1 C at 1.25 Å, 1 La at 2.54 Å
O ×4; neighbours 1 C at 1.25 Å, 1 La at 2.51 Å
O ×4; neighbours 1 C at 1.26 Å, 2 La at 2.60–2.63 Å
O ×4; neighbours 1 C at 1.25 Å, 1 La at 2.64 Å
O ×4; neighbours 1 C at 1.25 Å, 1 La at 2.49 Å
Volume 191.0 Å³ per formula unit, formation energy -1.486 eV/atom

Na2LaH2C5O11
Space group P2_1/c (No. 14), 84 atoms in the conventional cell
Cell: a = 7.804 Å, b = 11.671 Å, c = 12.974 Å, β = 115.31 °
Na ×4; neighbours 6 O at 2.27–2.71 Å
Na ×4; neighbours 6 O at 2.29–2.56 Å
La ×4; neighbours 10 O at 2.54–2.69 Å
H ×4; neighbours 1 O at 0.97 Å
H ×4; neighbours 1 O at 0.97 Å
C ×4; neighbours 2 O at 1.24–1.26 Å, 1 C at 1.56 Å
C ×4; neighbours 2 O at 1.25 Å, 1 C at 1.55 Å
C ×4; neighbours 2 O at 1.25 Å, 1 C at 1.55 Å
C ×4; neighbours 2 O at 1.25 Å, 1 C at 1.54 Å
C ×4; neighbours 2 O at 1.25 Å, 1 C at 1.54 Å
O ×4; neighbours 1 C at 1.24 Å, 1 La at 2.54 Å
O ×4; neighbours 1 C at 1.26 Å, 2 Na at 2.37–2.71 Å, 1 La at 2.57 Å
O ×4; neighbours 1 C at 1.25 Å, 1 La at 2.54 Å
O ×4; neighbours 1 C at 1.25 Å, 2 Na at 2.47–2.51 Å, 1 La at 2.69 Å
O ×4; neighbours 1 C at 1.26 Å, 2 Na at 2.48–2.55 Å, 1 La at 2.60 Å
O ×4; neighbours 1 C at 1.25 Å, 1 La at 2.55 Å
O ×4; neighbours 1 C at 1.25 Å, 1 Na at 2.27 Å, 1 La at 2.54 Å
O ×4; neighbours 1 C at 1.25 Å, 1 Na at 2.29 Å, 1 La at 2.55 Å
O ×4; neighbours 1 C at 1.25 Å, 1 Na at 2.30 Å, 1 La at 2.64 Å
O ×4; neighbours 1 C at 1.25 Å, 1 Na at 2.30 Å, 1 La at 2.68 Å
O ×4; neighbours 2 H at 0.97 Å, 2 Na at 2.33–2.56 Å
Volume 267.1 Å³ per formula unit, formation energy -1.787 eV/atom

LaH3C3O6
Space group R3m (No. 160), 39 atoms in the conventional cell
Cell: a = 10.690 Å, c = 4.126 Å
La ×3; neighbours 9 O at 2.51–2.60 Å
H ×9; neighbours 1 C at 1.10 Å
C ×9; neighbours 1 H at 1.10 Å, 2 O at 1.25–1.27 Å
O ×9; neighbours 1 C at 1.25 Å, 1 La at 2.51 Å
O ×9; neighbours 1 C at 1.27 Å, 2 La at 2.59 Å
Volume 136.1 Å³ per formula unit, formation energy -1.626 eV/atom
Same arrangement of atoms: YH3C3O6, NdH3C3O6, TbH3C3O6, CeH3C3O6

LaH2CP2O6
Space group C2/m (No. 12), 48 atoms in the conventional cell
Cell: a = 8.099 Å, b = 14.304 Å, c = 5.162 Å, β = 108.60 °
La ×4; neighbours 8 O at 2.41–2.65 Å
P ×8; neighbours 3 O at 1.50–1.58 Å, 1 C at 1.79 Å
H ×4; neighbours 1 C at 1.10 Å
H ×4; neighbours 1 C at 1.09 Å
C ×4; neighbours 2 H at 1.09 Å, 2 P at 1.79 Å
O ×8; neighbours 1 P at 1.54 Å, 2 La at 2.45–2.55 Å
O ×8; neighbours 1 P at 1.58 Å, 1 La at 2.65 Å
O ×8; neighbours 1 P at 1.50 Å, 1 La at 2.41 Å
Volume 141.7 Å³ per formula unit, formation energy -2.010 eV/atom

LaH3CSO7
Space group P4_3 (No. 78), 52 atoms in the conventional cell
Cell: a = 6.972 Å, c = 11.742 Å
La ×4; neighbours 9 O at 2.41–2.79 Å
H ×4; neighbours 1 C at 1.09 Å
H ×4; neighbours 1 O at 0.97 Å
H ×4; neighbours 1 O at 0.97 Å
C ×4; neighbours 1 H at 1.09 Å, 2 O at 1.25 Å
S ×4; neighbours 4 O at 1.46–1.48 Å
O ×4; neighbours 1 S at 1.46 Å, 1 La at 2.41 Å
O ×4; neighbours 1 S at 1.48 Å, 1 La at 2.53 Å
O ×4; neighbours 1 C at 1.25 Å, 2 La at 2.59–2.79 Å
O ×4; neighbours 1 S at 1.47 Å, 1 La at 2.56 Å
O ×4; neighbours 1 S at 1.47 Å, 1 La at 2.49 Å
O ×4; neighbours 1 C at 1.27 Å, 2 La at 2.57–2.68 Å
O ×4; neighbours 2 H at 0.97 Å, 1 La at 2.52 Å
Volume 142.7 Å³ per formula unit, formation energy -1.879 eV/atom
Same arrangement of atoms: PrH3CSO7, CeH3CSO7

LaH13C3S3O11
Space group P-1 (No. 2), 62 atoms in the conventional cell
Cell: a = 5.214 Å, b = 9.986 Å, c = 12.808 Å, α = 99.48 °, β = 91.56 °, γ = 104.64 °
La ×2; neighbours 9 O at 2.44–2.93 Å
H ×2; neighbours 1 O at 0.98 Å
H ×2; neighbours 1 O at 0.98 Å
H ×2; neighbours 1 O at 0.97 Å
H ×2; neighbours 1 O at 0.97 Å
H ×2; neighbours 1 C at 1.09 Å
H ×2; neighbours 1 C at 1.09 Å
H ×2; neighbours 1 C at 1.09 Å
H ×2; neighbours 1 C at 1.09 Å
H ×2; neighbours 1 C at 1.09 Å
H ×2; neighbours 1 C at 1.09 Å
H ×2; neighbours 1 C at 1.09 Å
H ×2; neighbours 1 C at 1.09 Å
H ×2; neighbours 1 C at 1.09 Å
C ×2; neighbours 3 H at 1.09 Å, 1 S at 1.75 Å
C ×2; neighbours 3 H at 1.09 Å, 1 S at 1.75 Å
C ×2; neighbours 3 H at 1.09 Å, 1 S at 1.75 Å
S ×2; neighbours 3 O at 1.44–1.46 Å, 1 C at 1.75 Å
S ×2; neighbours 3 O at 1.46 Å, 1 C at 1.75 Å
S ×2; neighbours 3 O at 1.46 Å, 1 C at 1.75 Å
O ×2; neighbours 1 S at 1.44 Å
O ×2; neighbours 1 S at 1.46 Å, 1 La at 2.44 Å
O ×2; neighbours 1 S at 1.46 Å, 1 La at 2.45 Å
O ×2; neighbours 1 S at 1.46 Å, 1 La at 2.49 Å
O ×2; neighbours 1 S at 1.46 Å, 1 La at 2.46 Å
O ×2; neighbours 1 S at 1.46 Å
O ×2; neighbours 1 S at 1.46 Å, 1 La at 2.46 Å
O ×2; neighbours 1 S at 1.46 Å
O ×2; neighbours 1 S at 1.46 Å, 1 La at 2.52 Å
O ×2; neighbours 2 H at 0.98 Å, 2 La at 2.80–2.93 Å
O ×2; neighbours 2 H at 0.97 Å, 1 La at 2.58 Å
Volume 317.4 Å³ per formula unit, formation energy -1.167 eV/atom

LaH4C2SO8
Space group P2_1/c (No. 14), 64 atoms in the conventional cell
Cell: a = 6.529 Å, b = 10.882 Å, c = 10.909 Å, β = 118.79 °
La ×4; neighbours 9 O at 2.44–2.67 Å
H ×4; neighbours 1 O at 0.97 Å
H ×4; neighbours 1 O at 0.97 Å
H ×4; neighbours 1 O at 0.97 Å
H ×4; neighbours 1 O at 0.97 Å
C ×4; neighbours 1 O at 1.25 Å, 2 C at 1.46 Å
C ×4; neighbours 1 O at 1.25 Å, 2 C at 1.46 Å
S ×4; neighbours 4 O at 1.45–1.49 Å
O ×4; neighbours 1 S at 1.47 Å, 1 La at 2.54 Å
O ×4; neighbours 1 S at 1.49 Å, 2 La at 2.52–2.67 Å
O ×4; neighbours 1 S at 1.45 Å, 1 La at 2.44 Å
O ×4; neighbours 1 S at 1.47 Å, 1 La at 2.51 Å
O ×4; neighbours 1 C at 1.25 Å, 1 La at 2.53 Å
O ×4; neighbours 1 C at 1.25 Å, 1 La at 2.52 Å
O ×4; neighbours 2 H at 0.97 Å, 1 La at 2.61 Å
O ×4; neighbours 2 H at 0.97 Å, 1 La at 2.54 Å
Volume 169.8 Å³ per formula unit, formation energy -1.627 eV/atom